V2MnFe polymorphs (computed, from a machine-learned potential, ±3 kJ/mol)

a) Imm2, 48.6 Å³ per formula unit, relative energy 24.0 kJ/mol; a = 2.914 Å, b = 4.047 Å, c = 8.244 Å
   Mn (0.000, 0.000, 0.629): 8 V at 2.48–2.93 Å, 4 Fe at 2.56–2.86 Å, 2 Mn at 2.91 Å
   V (0.500, 0.500, 0.626): 4 Mn at 2.49 Å, 4 Fe at 2.51–2.90 Å, 6 V at 2.55–2.91 Å
   V (0.000, 0.500, 0.372): 4 Mn at 2.48–2.93 Å, 4 Fe at 2.49 Å, 6 V at 2.55–2.91 Å
   Fe (0.500, 0.000, 0.374): 8 V at 2.49–2.90 Å, 4 Mn at 2.56–2.86 Å, 2 Fe at 2.91 Å

b) Fm-3m, 48.0 Å³ per formula unit, relative energy 0.0 kJ/mol; a = 5.769 Å
   Mn (0.000, 0.500, 0.500): 8 V at 2.50 Å, 6 Fe at 2.88 Å
   V (0.250, 0.750, 0.750): 4 Fe at 2.50 Å, 4 Mn at 2.50 Å, 6 V at 2.88 Å
   Fe (0.000, 0.500, 0.000): 8 V at 2.50 Å, 6 Mn at 2.88 Å